Crystal structures of Mg6CuSi (calculated, machine-learned potential, ±5 kJ/mol)

A) P-6, 162.3 Å³ per formula unit, energy above the lowest 0.0 kJ/mol; a = 6.673 Å, c = 4.208 Å
   Mg (0.698, 0.945, 0.500): 1 Cu at 2.70 Å, 2 Si at 2.81 Å, 8 Mg at 3.06–3.29 Å
   Mg (0.953, 0.381, 0.000): 1 Si at 2.72 Å, 2 Cu at 2.75 Å, 8 Mg at 3.06–3.29 Å
   Cu (0.667, 0.333, 0.500): 9 Mg at 2.70–2.75 Å
   Si (0.000, 0.000, 0.000): 9 Mg at 2.72–2.81 Å

B) Amm2, 153.8 Å³ per formula unit, energy above the lowest 67.5 kJ/mol; a = 4.754 Å, b = 6.306 Å, c = 10.262 Å
   Mg (0.500, 0.749, 0.089): 2 Cu at 2.95–3.07 Å, 8 Mg at 2.97–3.16 Å, 2 Si at 2.99–3.04 Å
   Mg (0.000, 0.757, 0.911): 8 Mg at 2.90–3.25 Å, 2 Cu at 2.94 Å, 2 Si at 2.98 Å
   Mg (0.000, 0.500, 0.171): 2 Cu at 2.90 Å, 10 Mg at 2.90–3.15 Å
   Mg (0.000, 0.500, 0.669): 2 Si at 2.93 Å, 10 Mg at 2.97–3.15 Å
   Cu (0.500, 0.500, 0.332): 10 Mg at 2.90–3.07 Å
   Si (0.500, 0.500, 0.836): 10 Mg at 2.93–3.04 Å

* * *

Crystal structures of Mg6CuSiO8 (±2 kcal/mol)

a) Cm, 154.4 Å³ per formula unit, energy above the lowest 0.0 kcal/mol; a = 5.962 Å, b = 6.178 Å, c = 8.386 Å, β = 90.1 °
   Mg: 6 O at 2.02–2.22 Å
   Cu: 4 O at 1.90–2.30 Å
   Si: 3 O at 1.63–1.86 Å
   O: 2 to 6 Mg at 2.02–2.22 Å, 0 to 1 Cu at 1.90–2.30 Å, 0 to 1 Si at 1.63–1.86 Å

b) Amm2, 153.2 Å³ per formula unit, energy above the lowest 1.1 kcal/mol; a = 8.350 Å, b = 6.104 Å, c = 6.013 Å
   Mg: 6 O at 2.02–2.25 Å
   Cu: 6 O at 2.14–2.37 Å
   Si: 4 O at 1.69–1.82 Å
   O: 0 to 1 Si at 1.69–1.82 Å, 4 to 6 Mg at 2.02–2.25 Å, 0 to 2 Cu at 2.14–2.37 Å

* * *

Crystal structures of Mg6CuVO8 (±7 meV/atom)

a) P4/mmm, 149.9 Å³ per formula unit, relative energy 0 meV/atom; a = 4.174 Å, c = 8.604 Å
   Mg: 6 O at 2.07–2.23 Å
   V: 6 O at 1.97–2.09 Å
   Cu: 6 O at 2.09–2.33 Å
   O: 0 to 2 V at 1.97–2.09 Å, 4 to 6 Mg at 2.07–2.23 Å, 0 to 2 Cu at 2.09–2.33 Å

b) P4/mmm, 148.8 Å³ per formula unit, relative energy 4 meV/atom; a = 4.168 Å, c = 8.567 Å
   Mg: 6 O at 2.03–2.17 Å
   V: 6 O at 2.08–2.11 Å
   Cu: 6 O at 2.08–2.25 Å
   O: 2 to 6 Mg at 2.03–2.17 Å, 0 to 2 Cu at 2.08–2.25 Å, 0 to 2 V at 2.08–2.11 Å

* * *

Crystal structures of Mg6FeAl

a) Amm2, 156.9 Å³ per formula unit, energy above the lowest 8 meV/atom; a = 4.883 Å, b = 6.040 Å, c = 10.637 Å
   Mg (0.500, 0.251, 0.418): 8 Mg at 3.01–3.03 Å, 2 Fe at 3.04–3.07 Å, 2 Al at 3.05 Å
   Mg (0.000, 0.743, 0.085): 8 Mg at 2.93–3.17 Å, 2 Fe at 2.99 Å, 2 Al at 3.03 Å
   Mg (0.000, 0.000, 0.330): 2 Al at 2.98 Å, 10 Mg at 3.02–3.09 Å
   Mg (0.000, 0.500, 0.325): 10 Mg at 2.94–3.17 Å, 2 Fe at 2.95 Å
   Al (0.500, 0.000, 0.169): 10 Mg at 2.98–3.06 Å, 2 Fe at 3.02 Å
   Fe (0.500, 0.500, 0.170): 10 Mg at 2.95–3.07 Å, 2 Al at 3.02 Å

b) Amm2, 156.7 Å³ per formula unit, energy above the lowest 0 meV/atom; a = 4.827 Å, b = 6.122 Å, c = 10.605 Å
   Mg (0.500, 0.260, 0.087): 2 Al at 2.90–3.23 Å, 8 Mg at 2.94–3.18 Å, 2 Fe at 2.98 Å
   Mg (0.500, 0.000, 0.332): 10 Mg at 2.98–3.07 Å, 2 Al at 3.06 Å
   Mg (0.000, 0.746, 0.415): 2 Fe at 2.94–3.18 Å, 8 Mg at 3.00–3.11 Å, 2 Al at 3.01 Å
   Mg (0.000, 0.000, 0.167): 10 Mg at 2.98–3.06 Å, 2 Fe at 3.06 Å
   Al (0.500, 0.500, 0.322): 2 Fe at 2.86 Å, 10 Mg at 2.90–3.23 Å
   Fe (0.000, 0.500, 0.177): 2 Al at 2.86 Å, 10 Mg at 2.94–3.18 Å